## Na2TbO3 polymorphs (calculated, ±0.9 kcal/mol)

1) C2/m, 78.4 Å³ per formula unit, energy above the lowest 0.0 kcal/mol
   Na: 6 O at 2.33–2.55 Å
   Na: 6 O at 2.38–2.58 Å
   Na: 6 O at 2.41–2.43 Å
   Tb: 6 O at 2.17–2.18 Å
   O: 2 Tb at 2.17 Å, 4 Na at 2.38–2.58 Å
   O: 2 Tb at 2.18 Å, 4 Na at 2.33–2.48 Å
2) C2/c, 76.0 Å³ per formula unit, energy above the lowest 2.9 kcal/mol
   Na: 6 O at 2.27–2.71 Å
   Na: 6 O at 2.39–2.43 Å
   Tb: 6 O at 2.15–2.23 Å
   O: 2 Tb at 2.15–2.19 Å, 4 Na at 2.27–2.71 Å
   O: 2 Tb at 2.23 Å, 4 Na at 2.32–2.43 Å
3) C2/c, 78.4 Å³ per formula unit, energy above the lowest 0.0 kcal/mol
   Na: 6 O at 2.41 Å
   Na: 6 O at 2.38–2.59 Å
   Na: 6 O at 2.33–2.55 Å
   Tb: 6 O at 2.17–2.19 Å
   Tb: 6 O at 2.17 Å
   O: 2 Tb at 2.18 Å, 4 Na at 2.33–2.48 Å
   O: 2 Tb at 2.17 Å, 4 Na at 2.38–2.59 Å
   O: 2 Tb at 2.17 Å, 4 Na at 2.38–2.57 Å

---

## Na2TeO4 polymorphs (±5 kJ/mol)

A) P2_1/c, 91.0 Å³ per formula unit, relative energy 0.0 kJ/mol; a = 10.572 Å, b = 5.135 Å, c = 13.795 Å, β = 103.6 °
   Na: 6 O at 2.23–2.79 Å
   Te: 6 O at 1.83–2.04 Å
   O: 1 to 2 Te at 1.83–2.04 Å, 2 to 4 Na at 2.23–2.79 Å

B) Pbcn, 89.6 Å³ per formula unit, relative energy 0.2 kJ/mol; a = 5.712 Å, b = 12.137 Å, c = 5.171 Å
   Na: 6 O at 2.21–2.64 Å
   Te: 6 O at 1.84–2.02 Å
   O: 1 to 2 Te at 1.84–2.02 Å, 2 to 4 Na at 2.21–2.64 Å